Nd3TaO7 polymorphs (calculated, machine-learned potential, ±7 meV/atom)

A) Cmcm, 153.3 Å³ per formula unit, energy above the lowest 3 meV/atom
   Nd: 8 O at 2.38–2.69 Å
   Nd: 7 O at 2.27–2.67 Å
   Ta: 6 O at 1.98 Å
   O: 2 Ta at 1.98 Å, 2 Nd at 2.67 Å
   O: 1 Ta at 1.98 Å, 3 Nd at 2.41–2.69 Å
   O: 4 Nd at 2.27–2.38 Å
B) Cmcm, 155.4 Å³ per formula unit, energy above the lowest 0 meV/atom
   Nd: 8 O at 2.36–2.67 Å
   Nd: 7 O at 2.27–2.59 Å
   Ta: 6 O at 1.98–2.01 Å
   O: 2 Ta at 2.01 Å, 2 Nd at 2.59 Å
   O: 4 Nd at 2.27–2.40 Å
   O: 4 Nd at 2.30–2.36 Å
   O: 1 Ta at 1.98 Å, 3 Nd at 2.36–2.67 Å